Relaxed crystal structure (calculated, ±0.03 eV/atom)

Mo2TeS3
Space group P3m1 (No. 156), 12 atoms in the conventional cell
Cell: a = 3.232 Å, c = 33.699 Å
Te ×1 at 0.6667 0.3333 0.7150; neighbours 3 Mo at 2.67 Å, 6 Te at 3.23 Å
Te ×1 at 0.6667 0.3333 0.6015; neighbours 3 Mo at 2.67 Å, 6 Te at 3.23 Å
Mo ×1 at 0.6667 0.3333 0.1021; neighbours 6 S at 2.42 Å
Mo ×1 at 0.6667 0.3333 0.4610; neighbours 6 S at 2.42 Å
Mo ×1 at 0.0000 0.0000 0.2815; neighbours 6 S at 2.42 Å
Mo ×1 at 0.0000 0.0000 0.6583; neighbours 6 Te at 2.67 Å, 6 Mo at 3.23 Å
S ×1 at 0.6667 0.3333 0.3271; neighbours 3 Mo at 2.42 Å
S ×1 at 0.0000 0.0000 0.0566; neighbours 3 Mo at 2.42 Å
S ×1 at 0.0000 0.0000 0.4154; neighbours 3 Mo at 2.42 Å
S ×1 at 0.0000 0.0000 0.1477; neighbours 3 Mo at 2.42 Å
S ×1 at 0.0000 0.0000 0.5066; neighbours 3 Mo at 2.42 Å
S ×1 at 0.6667 0.3333 0.2359; neighbours 3 Mo at 2.42 Å
Volume 152.4 Å³ per formula unit, formation energy -0.721 eV/atom

Relaxed crystal structure (±0.03 eV per atom)

### MoTeS
Space group P3m1 (No. 156), 6 atoms in the conventional cell
Cell: a = 3.320 Å, c = 20.918 Å
Te ×1 at 0.0000 0.0000 0.5475
Te ×1 at 0.0000 0.0000 0.3682
Mo ×1 at 0.0000 0.0000 0.1439
Mo ×1 at 0.3333 0.6667 0.4580
S ×1 at 0.3333 0.6667 0.0718
S ×1 at 0.3333 0.6667 0.2162
Volume 99.9 Å³ per formula unit, formation energy −1.58 eV per formula unit